# Bond lengths by coordination number (calculated)

| bond | neighbours | average length, median (Å) | average length, middle 80% (Å) | crystals | example |
| --- | --- | --- | --- | --- | --- |
| Cu–F | 4 | 1.90 | 1.88–1.93 | 67 | CuN2F4 |
| Ag–F | 4 | 2.34 | 1.90–2.45 | 48 | AgXe2AsF10 |
| Au–F | 4 | 1.92 | 1.91–2.09 | 58 | Sm2Au5F21 |


- Cu–F: neighbours 6, average length, median 2.01 Å, average length, middle 80% 1.87–2.22 Å, crystals 151, example Li2CuMoF6
- Ag–F: neighbours 6, average length, median 2.37 Å, average length, middle 80% 2.14–2.46 Å, crystals 140, example Rb2AgCoF6
- Au–F: neighbours 6, average length, median 2.09 Å, average length, middle 80% 1.89–2.40 Å, crystals 59, example CsAuF3